Relaxed crystal structures (computed, ±5 kJ/mol per atom)

Na3TiF6
Space group P-1 (No. 2), 10 atoms in the conventional cell
Cell: a = 5.641 Å, b = 5.661 Å, c = 5.705 Å, α = 61.44 °, β = 60.43 °, γ = 60.15 °
Na ×2 at 0.2221 0.2249 0.3423; neighbours 6 F at 2.22–2.57 Å
Na ×1 at 0.5000 0.5000 0.5000; neighbours 6 F at 2.25–2.29 Å
Ti ×1 at 0.0000 0.0000 0.0000; neighbours 6 F at 1.92–1.99 Å
F ×2 at 0.3478 0.1176 0.7421; neighbours 1 Ti at 1.99 Å, 3 Na at 2.22–2.43 Å
F ×2 at 0.1071 0.7900 0.7594; neighbours 1 Ti at 1.92 Å, 3 Na at 2.25–2.57 Å
F ×2 at 0.2105 0.6569 0.2526; neighbours 1 Ti at 1.99 Å, 3 Na at 2.22–2.46 Å
Volume 130.8 Å³ per formula unit, formation energy -3165 kJ/mol

---

Li2MnCPO7
Space group Pc (No. 7), 48 atoms in the conventional cell
Cell: a = 9.497 Å, b = 6.199 Å, c = 9.908 Å, β = 118.05 °
Li ×2 at 0.2563 0.2765 0.2659; neighbours 5 O at 1.91–2.29 Å
Li ×2 at 0.2533 0.7208 0.2643; neighbours 5 O at 1.94–2.19 Å
Li ×2 at 0.8022 0.6929 0.2710; neighbours 4 O at 1.91–2.16 Å
Li ×2 at 0.8867 0.9784 0.0436; neighbours 4 O at 1.91–2.10 Å
Mn ×2 at 0.3375 0.0001 0.0769; neighbours 6 O at 1.90–2.34 Å
Mn ×2 at 0.6645 0.5074 0.4332; neighbours 6 O at 1.91–2.24 Å
P ×2 at 0.4139 0.5053 0.0788; neighbours 4 O at 1.53 Å
P ×2 at 0.5785 0.0051 0.4362; neighbours 4 O at 1.51–1.54 Å
C ×2 at 0.0495 0.9716 0.3716; neighbours 3 O at 1.25–1.33 Å
C ×2 at 0.9554 0.4858 0.1051; neighbours 3 O at 1.26–1.33 Å
O ×2 at 0.0654 0.0097 0.0061; neighbours 1 C at 1.27 Å, 1 Li at 1.91 Å, 1 Mn at 2.34 Å
O ×2 at 0.0961 0.4937 0.2115; neighbours 1 C at 1.26 Å, 2 Li at 1.91–1.94 Å
O ×2 at 0.1844 0.9841 0.3612; neighbours 1 C at 1.33 Å, 1 Mn at 1.94 Å, 2 Li at 2.15–2.29 Å
O ×2 at 0.3290 0.3061 0.0978; neighbours 1 P at 1.53 Å, 1 Mn at 1.91 Å, 1 Li at 2.09 Å
O ×2 at 0.3083 0.6954 0.0758; neighbours 1 P at 1.54 Å, 1 Mn at 1.91 Å, 1 Li at 2.17 Å
O ×2 at 0.4145 0.9898 0.2923; neighbours 1 P at 1.54 Å, 1 Mn at 1.90 Å, 2 Li at 2.19–2.26 Å
O ×2 at 0.4275 0.5051 0.4302; neighbours 1 P at 1.54 Å, 2 Li at 2.16–2.19 Å, 1 Mn at 2.24 Å
O ×2 at 0.5477 0.9871 0.0721; neighbours 1 P at 1.51 Å, 1 Mn at 2.02 Å
O ×2 at 0.5814 0.5283 0.2147; neighbours 1 P at 1.53 Å, 1 Mn at 1.93 Å, 1 Li at 2.16 Å
O ×2 at 0.6753 0.2003 0.4316; neighbours 1 P at 1.53 Å, 1 Mn at 1.91 Å, 1 Li at 2.10 Å
O ×2 at 0.6870 0.8171 0.4431; neighbours 1 P at 1.54 Å, 1 Mn at 1.93 Å, 1 Li at 2.10 Å
O ×2 at 0.8351 0.5016 0.1375; neighbours 1 C at 1.33 Å, 1 Mn at 1.91 Å, 1 Li at 1.91 Å
O ×2 at 0.9211 0.9392 0.2527; neighbours 1 C at 1.25 Å, 2 Li at 1.95 Å
O ×2 at 0.9134 0.5345 0.4639; neighbours 1 C at 1.27 Å, 1 Li at 1.96 Å, 1 Mn at 2.24 Å
Volume 128.7 Å³ per formula unit, formation energy -2558 kJ/mol

---

Sr2CaCu4Pr3O12
Space group Amm2 (No. 38), 44 atoms in the conventional cell
Cell: a = 5.344 Å, b = 5.350 Å, c = 19.381 Å
Sr ×2 at 0.0000 0.5000 0.1785; neighbours 9 O at 2.39–2.73 Å
Sr ×2 at 0.5000 0.5000 0.4990; neighbours 8 O at 2.51–2.54 Å
Ca ×2 at 0.0000 0.5000 0.0028; neighbours 8 O at 2.47–2.55 Å
Pr ×2 at 0.5000 0.0000 0.1762; neighbours 9 O at 2.26–2.74 Å
Pr ×2 at 0.5000 0.5000 0.3210; neighbours 9 O at 2.20–2.73 Å
Pr ×2 at 0.0000 0.0000 0.3223; neighbours 9 O at 2.23–2.73 Å
Cu ×2 at 0.0000 0.0000 0.0892; neighbours 5 O at 1.89–2.28 Å
Cu ×2 at 0.5000 0.5000 0.0888; neighbours 5 O at 1.89–2.30 Å
Cu ×2 at 0.5000 0.0000 0.4131; neighbours 5 O at 1.88–2.33 Å
Cu ×2 at 0.0000 0.5000 0.4110; neighbours 5 O at 1.90–2.12 Å
O ×8 at 0.2512 0.7509 0.0844; neighbours 2 Cu at 1.89 Å, 1 Ca at 2.47 Å, 2 Sr at 2.51–2.63 Å, 1 Pr at 2.59 Å
O ×8 at 0.2479 0.2445 0.4130; neighbours 2 Cu at 1.88–1.90 Å, 1 Sr at 2.54 Å, 1 Ca at 2.55 Å, 2 Pr at 2.56–2.62 Å
O ×2 at 0.0000 0.0000 0.2070; neighbours 3 Pr at 2.23–2.74 Å, 1 Cu at 2.28 Å, 2 Sr at 2.73 Å
O ×2 at 0.5000 0.5000 0.2073; neighbours 3 Pr at 2.20–2.74 Å, 1 Cu at 2.30 Å, 2 Sr at 2.73 Å
O ×2 at 0.5000 0.0000 0.2929; neighbours 5 Pr at 2.26–2.73 Å, 1 Cu at 2.33 Å
O ×2 at 0.0000 0.5000 0.3017; neighbours 1 Cu at 2.12 Å, 1 Sr at 2.39 Å, 4 Pr at 2.70 Å
Volume 277.0 Å³ per formula unit, formation energy -5176 kJ/mol

---

Ce2Cu7Zn3
Space group P2/m (No. 10), 12 atoms in the conventional cell
Cell: a = 5.151 Å, b = 4.184 Å, c = 8.978 Å, β = 90.48 °
Ce ×2 at 0.7514 0.0000 0.2482; neighbours 12 Cu at 2.95–3.35 Å, 6 Zn at 3.30–3.34 Å, 2 Ce at 4.18 Å
Zn ×2 at 0.7441 0.5000 0.7531; neighbours 7 Cu at 2.56–2.60 Å, 1 Zn at 2.64 Å, 4 Ce at 3.30–3.34 Å
Zn ×1 at 0.0000 0.5000 0.5000; neighbours 6 Cu at 2.58 Å, 2 Zn at 2.64 Å, 4 Ce at 3.33 Å
Cu ×1 at 0.5000 0.5000 0.0000; neighbours 2 Zn at 2.56 Å, 6 Cu at 2.56 Å, 4 Ce at 3.31 Å
Cu ×1 at 0.5000 0.5000 0.5000; neighbours 4 Cu at 2.54 Å, 4 Zn at 2.58 Å, 4 Ce at 3.35 Å
Cu ×1 at 0.0000 0.5000 0.0000; neighbours 6 Cu at 2.56–2.58 Å, 2 Zn at 2.57 Å, 4 Ce at 3.32 Å
Cu ×2 at 0.7438 0.0000 0.5813; neighbours 5 Cu at 2.54–3.04 Å, 4 Zn at 2.58–2.60 Å, 3 Ce at 2.99–3.01 Å
Cu ×2 at 0.2497 0.0000 0.0801; neighbours 7 Cu at 2.56–3.04 Å, 2 Zn at 2.57 Å, 3 Ce at 2.95–2.99 Å
Volume 193.5 Å³ per formula unit, formation energy -269 kJ/mol

---

YMoW2O8
Space group P2/c (No. 13), 24 atoms in the conventional cell
Cell: a = 5.099 Å, b = 5.625 Å, c = 10.825 Å, β = 114.20 °
Y ×2 at 0.5000 0.6711 0.7500; neighbours 6 O at 2.20–2.26 Å
Mo ×2 at 0.0000 0.3584 0.7500; neighbours 6 O at 2.05–2.12 Å
W ×4 at 0.2860 0.1356 0.5085; neighbours 6 O at 1.87–2.12 Å, 1 W at 2.73 Å
O ×4 at 0.7661 0.3585 0.8657; neighbours 1 W at 1.95 Å, 1 Mo at 2.05 Å, 1 Y at 2.26 Å
O ×4 at 0.2982 0.8762 0.3751; neighbours 2 W at 1.97–2.07 Å, 1 Mo at 2.05 Å
O ×4 at 0.2529 0.6312 0.8794; neighbours 1 W at 1.87 Å, 1 Mo at 2.12 Å, 1 Y at 2.25 Å
O ×4 at 0.8329 0.8869 0.9059; neighbours 2 W at 1.91–2.12 Å, 1 Y at 2.20 Å
Volume 141.6 Å³ per formula unit, formation energy -2776 kJ/mol

---

Mg4SiGe
Space group F-43m (No. 216), 24 atoms in the conventional cell
Cell: a = 7.921 Å
Mg ×16 at 0.3749 0.6251 0.6251; neighbours 6 Mg at 2.80 Å
Si ×4 at 0.0000 0.5000 0.5000
Ge ×4 at 0.7500 0.2500 0.2500
Volume 124.2 Å³ per formula unit, formation energy 198 kJ/mol

* * *

Relaxed crystal structures (±3 kJ/mol per atom)

MoPO7
Space group P2_1/m (No. 11), 18 atoms in the conventional cell
Cell: a = 5.486 Å, b = 6.401 Å, c = 7.753 Å, β = 110.57 °
Mo ×2 at 0.6943 0.2500 0.2166; neighbours 6 O at 1.67–2.51 Å
P ×2 at 0.1434 0.2500 0.6369; neighbours 4 O at 1.49–1.71 Å
O ×4 at 0.2805 0.0579 0.7327; neighbours 1 P at 1.50 Å, 1 Mo at 2.01 Å
O ×2 at 0.0632 0.2500 0.4318; neighbours 1 P at 1.49 Å, 1 Mo at 2.12 Å
O ×2 at 0.8576 0.2500 0.6784; neighbours 1 O at 1.32 Å, 1 P at 1.71 Å
O ×2 at 0.3669 0.2500 0.1404; neighbours 1 Mo at 1.68 Å
O ×2 at 0.6474 0.2500 0.5278; neighbours 1 O at 1.32 Å, 1 Mo at 2.51 Å
O ×2 at 0.7708 0.2500 0.0262; neighbours 1 Mo at 1.67 Å
Volume 127.4 Å³ per formula unit, formation energy -1408 kJ/mol

Rb2PdAuF6
Space group I4/mmm (No. 139), 20 atoms in the conventional cell
Cell: a = 5.984 Å, c = 9.396 Å
Rb ×4 at 0.0000 0.5000 0.2500; neighbours 12 F at 3.00–3.16 Å
Pd ×2 at 0.5000 0.5000 0.5000; neighbours 6 F at 2.09–2.14 Å
Au ×2 at 0.0000 0.0000 0.5000; neighbours 4 F at 2.09 Å
F ×4 at 0.0000 0.0000 0.2230; neighbours 1 Pd at 2.09 Å, 4 Rb at 3.00 Å
F ×8 at 0.7468 0.7468 0.0000; neighbours 1 Au at 2.09 Å, 1 Pd at 2.14 Å, 4 Rb at 3.16 Å
Volume 168.2 Å³ per formula unit, formation energy -1766 kJ/mol

K4Na4Mo7WO24
Space group P4mm (No. 99), 40 atoms in the conventional cell
Cell: a = 7.764 Å, c = 7.759 Å
K ×4 at 0.7507 0.7507 0.2509; neighbours 12 O at 2.74–2.78 Å
Na ×4 at 0.7516 0.7516 0.7486; neighbours 12 O at 2.70–2.76 Å
Mo ×1 at 0.5000 0.5000 0.5025; neighbours 6 O at 1.93–1.99 Å
Mo ×2 at 0.5000 0.0000 0.9978; neighbours 6 O at 1.91–1.96 Å
Mo ×2 at 0.5000 0.0000 0.5026; neighbours 6 O at 1.93–1.97 Å
Mo ×1 at 0.0000 0.0000 0.9979; neighbours 6 O at 1.92–1.95 Å
Mo ×1 at 0.0000 0.0000 0.5027; neighbours 6 O at 1.92–1.96 Å
W ×1 at 0.5000 0.5000 0.9976; neighbours 6 O at 1.90–1.93 Å
O ×4 at 0.7471 0.5000 0.9953; neighbours 1 W at 1.92 Å, 1 Mo at 1.96 Å, 2 Na at 2.74 Å, 2 K at 2.78 Å
O ×4 at 0.7487 0.5000 0.5046; neighbours 2 Mo at 1.93–1.95 Å, 2 Na at 2.72 Å, 2 K at 2.77 Å
O ×4 at 0.7487 0.0000 0.9955; neighbours 2 Mo at 1.93–1.95 Å, 2 Na at 2.72 Å, 2 K at 2.77 Å
O ×4 at 0.7495 0.0000 0.5050; neighbours 2 Mo at 1.94 Å, 2 Na at 2.70 Å, 2 K at 2.76 Å
O ×1 at 0.5000 0.5000 0.2463; neighbours 1 W at 1.93 Å, 1 Mo at 1.99 Å, 4 K at 2.75 Å
O ×1 at 0.5000 0.5000 0.7523; neighbours 1 W at 1.90 Å, 1 Mo at 1.94 Å, 4 Na at 2.76 Å
O ×2 at 0.5000 0.0000 0.2488; neighbours 2 Mo at 1.95–1.97 Å, 4 K at 2.74 Å
O ×2 at 0.5000 0.0000 0.7513; neighbours 2 Mo at 1.91–1.93 Å, 4 Na at 2.75 Å
O ×1 at 0.0000 0.0000 0.2497; neighbours 2 Mo at 1.95 Å, 4 K at 2.74 Å
O ×1 at 0.0000 0.0000 0.7507; neighbours 2 Mo at 1.92 Å, 4 Na at 2.73 Å
Volume 467.7 Å³ per formula unit, formation energy -8349 kJ/mol